Mixtures of solids and their lowest-energy products at 0 K (computed)

B2S3 + ZnS: no products of lower energy found
Tb2S3 + Cr: no products of lower energy found
3 PdF4 + 4 Ce = 3 Pd + 4 CeF3   -1243 ± 9 kcal/mol

Crystal structures of B2S3 (±0.8 kcal/mol)

a) P2_1/c, 97.2 Å³ per formula unit, energy above the lowest 6.9 kcal/mol
   B: 3 S at 1.79–1.84 Å
   S: 2 B at 1.79–1.84 Å
b) I4_1/a, 78.1 Å³ per formula unit, energy above the lowest 0.0 kcal/mol
c) R-3c, 88.5 Å³ per formula unit, energy above the lowest 16.6 kcal/mol
   B: 3 S at 1.82 Å
   S: 2 B at 1.82 Å